Crystal structures (calculated, ±0.7 kcal/mol per atom)

### PrN2Br5
Space group P1 (No. 1), 32 atoms in the conventional cell
Cell: a = 7.698 Å, b = 9.886 Å, c = 12.260 Å, α = 86.47 °, β = 74.76 °, γ = 88.45 °
Pr ×1 at 0.8205 0.5499 0.8904; neighbours 1 N at 2.51 Å, 7 Br at 2.83–3.91 Å
Pr ×1 at 0.6864 0.9817 0.5925; neighbours 1 N at 2.56 Å, 8 Br at 2.79–3.93 Å
Pr ×1 at 0.2300 0.5312 0.1229; neighbours 1 N at 2.52 Å, 8 Br at 2.89–3.94 Å
Pr ×1 at 0.2973 0.0024 0.3505; neighbours 1 N at 2.65 Å, 8 Br at 2.90–3.98 Å
Br ×1 at 0.7078 0.0662 0.0783; neighbours 2 N at 1.68–1.83 Å, 1 Pr at 3.98 Å
Br ×1 at 0.8907 0.5403 0.4256; neighbours 2 N at 1.67–1.84 Å, 1 Pr at 3.94 Å
Br ×1 at 0.3576 0.0402 0.9056; neighbours 2 N at 1.66–1.96 Å
Br ×1 at 0.1140 0.3661 0.6305; neighbours 2 N at 1.66–1.87 Å, 1 Pr at 3.91 Å
Br ×1 at 0.6678 0.7354 0.7554; neighbours 2 Pr at 2.83–3.03 Å
Br ×1 at 0.7681 0.1069 0.7708; neighbours 1 Pr at 2.79 Å
Br ×1 at 0.3327 0.2883 0.2343; neighbours 2 Pr at 2.89–3.07 Å
Br ×1 at 0.1802 0.8178 0.2101; neighbours 2 Pr at 2.90–3.07 Å
Br ×1 at 0.5825 0.6579 0.0938; neighbours 2 Pr at 2.92–2.95 Å
Br ×1 at 0.9650 0.1654 0.4462; neighbours 2 Pr at 2.98 Å
Br ×1 at 0.0166 0.3505 0.9982; neighbours 2 Pr at 2.91–3.17 Å
Br ×1 at 0.4770 0.7955 0.4934; neighbours 2 Pr at 2.99–3.14 Å
Br ×1 at 0.4954 0.3943 0.9313; neighbours 2 Pr at 2.89–3.04 Å
Br ×1 at 0.0197 0.8254 0.5131; neighbours 2 Pr at 2.93–3.02 Å
Br ×1 at 0.0665 0.7170 0.9735; neighbours 2 Pr at 2.96–3.00 Å
Br ×1 at 0.4639 0.1713 0.4871; neighbours 2 Pr at 2.97 Å
Br ×1 at 0.8040 0.4061 0.2389; neighbours 1 N at 1.84 Å, 1 Pr at 3.44 Å
Br ×1 at 0.7235 0.9270 0.2946; neighbours 1 N at 1.86 Å, 2 Pr at 3.25–3.66 Å
Br ×1 at 0.2460 0.5832 0.7436; neighbours 1 N at 1.83 Å, 1 Pr at 3.31 Å
Br ×1 at 0.1648 0.9873 0.7308; neighbours 1 N at 1.81 Å, 1 Pr at 3.93 Å
N ×1 at 0.0923 0.5436 0.3325; neighbours 1 Br at 1.67 Å, 1 Pr at 2.52 Å
N ×1 at 0.4889 0.0356 0.1373; neighbours 1 Br at 1.68 Å, 1 Pr at 2.65 Å
N ×1 at 0.3204 0.4552 0.6395; neighbours 2 Br at 1.83–1.87 Å
N ×1 at 0.1403 0.0485 0.9712; neighbours 1 Br at 1.66 Å
N ×1 at 0.9223 0.4256 0.7116; neighbours 1 Br at 1.66 Å, 1 Pr at 2.51 Å
N ×1 at 0.3908 0.9974 0.7474; neighbours 2 Br at 1.81–1.96 Å, 1 Pr at 2.56 Å
N ×1 at 0.7061 0.4643 0.3819; neighbours 2 Br at 1.84 Å
N ×1 at 0.8611 0.0224 0.1673; neighbours 2 Br at 1.83–1.86 Å
Volume 224.6 Å³ per formula unit, formation energy -22 kcal/mol

### Pr6N3S4Br
Space group Pnma (No. 62), 56 atoms in the conventional cell
Cell: a = 11.349 Å, b = 3.997 Å, c = 27.106 Å
Pr ×4 at 0.7503 0.7500 0.6717; neighbours 2 N at 2.35–2.44 Å, 4 S at 2.80–2.96 Å, 1 Br at 3.42 Å
Pr ×4 at 0.7469 0.2500 0.4364; neighbours 1 N at 2.15 Å, 4 S at 2.86–2.91 Å, 1 Br at 3.09 Å
Pr ×4 at 0.8722 0.2500 0.7835; neighbours 2 N at 2.35 Å, 3 S at 3.00–3.02 Å, 2 Br at 3.09 Å
Pr ×4 at 0.3994 0.2500 0.4638; neighbours 3 N at 2.34–2.42 Å, 3 S at 2.92–3.10 Å, 1 Br at 3.18 Å
Pr ×4 at 0.9408 0.2500 0.5778; neighbours 2 N at 2.39 Å, 5 S at 2.78–3.21 Å
Pr ×4 at 0.5585 0.7500 0.8078; neighbours 2 N at 2.28–2.35 Å, 4 S at 2.89–2.92 Å
S ×4 at 0.3136 0.7500 0.1366; neighbours 6 Pr at 2.89–3.21 Å
S ×4 at 0.2968 0.7500 0.3979; neighbours 5 Pr at 2.78–2.92 Å
S ×4 at 0.3568 0.7500 0.0038; neighbours 6 Pr at 2.86–3.13 Å
S ×4 at 0.6325 0.2500 0.7356; neighbours 6 Pr at 2.92–3.01 Å
Br ×4 at 0.4601 0.7500 0.6378; neighbours 5 Pr at 3.09–3.42 Å
N ×4 at 0.5651 0.2500 0.1258; neighbours 4 Pr at 2.28–2.44 Å
N ×4 at 0.8830 0.7500 0.7382; neighbours 4 Pr at 2.35 Å
N ×4 at 0.5988 0.2500 0.4860; neighbours 4 Pr at 2.15–2.42 Å
Volume 307.4 Å³ per formula unit, formation energy -686 kcal/mol